Crystal structure (computed, from a machine-learned potential, ±0.05 eV per atom)

### TbRhBi
Space group P-62m (No. 189), 9 atoms in the conventional cell
Cell: a = 7.559 Å, c = 3.932 Å
Tb ×3 at 0.6021 0.0000 0.5000; neighbours 5 Rh at 3.01–3.04 Å, 6 Bi at 3.20–3.30 Å, 6 Tb at 3.93–4.01 Å
Bi ×3 at 0.2677 0.0000 0.0000; neighbours 4 Rh at 2.80–2.82 Å, 6 Tb at 3.20–3.30 Å, 2 Bi at 3.50 Å
Rh ×2 at 0.3333 0.6667 0.0000; neighbours 3 Bi at 2.80 Å, 6 Tb at 3.04 Å
Rh ×1 at 0.0000 0.0000 0.5000; neighbours 6 Bi at 2.82 Å, 3 Tb at 3.01 Å
Volume 64.9 Å³ per formula unit, formation energy -2.61 eV per formula unit
Same arrangement of atoms: PrPtSn, CeIrSn, HfNiAl, HfIrSn


Crystal structures (±5 kJ/mol per atom)

Al2O3
Space group P1 (No. 1), 100 atoms in the conventional cell
Cell: a = 9.998 Å, b = 10.271 Å, c = 10.464 Å, α = 87.84 °, β = 81.76 °, γ = 87.55 °
Al: neighbours 3 to 6 O at 1.68–2.32 Å
O: neighbours 2 to 4 Al at 1.68–2.32 Å, 0 to 1 O at 1.51 Å
Volume 53.1 Å³ per formula unit, formation energy -1507 kJ/mol

MgVAsO5
Space group P2_12_12_1 (No. 19), 32 atoms in the conventional cell
Cell: a = 6.026 Å, b = 8.040 Å, c = 8.260 Å
Mg ×4 at 0.1184 0.3380 0.1777; neighbours 4 O at 1.93–2.11 Å
V ×4 at 0.2587 0.2551 0.5068; neighbours 6 O at 1.87–2.09 Å
As ×4 at 0.4973 0.5780 0.3098; neighbours 4 O at 1.66–1.70 Å
O ×4 at 0.5109 0.3852 0.3905; neighbours 1 As at 1.69 Å, 2 V at 2.05–2.08 Å
O ×4 at 0.4643 0.7152 0.4577; neighbours 1 As at 1.66 Å, 1 Mg at 1.93 Å
O ×4 at 0.7343 0.6270 0.2138; neighbours 1 As at 1.68 Å, 1 V at 2.09 Å, 1 Mg at 2.11 Å
O ×4 at 0.2789 0.5647 0.1808; neighbours 1 As at 1.70 Å, 1 V at 2.05 Å, 1 Mg at 2.06 Å
O ×4 at 0.9997 0.3504 0.3942; neighbours 2 V at 1.87–1.97 Å, 1 Mg at 1.93 Å
Volume 100.1 Å³ per formula unit, formation energy -1714 kJ/mol

CaMg
Space group Pm-3m (No. 221), 2 atoms in the conventional cell
Cell: a = 3.969 Å
Ca ×1 at 0.0000 0.0000 0.0000; neighbours 8 Mg at 3.44 Å, 6 Ca at 3.97 Å
Mg ×1 at 0.5000 0.5000 0.5000; neighbours 8 Ca at 3.44 Å
Volume 62.5 Å³ per formula unit, formation energy -13 kJ/mol

NaLiV2O6
Space group C2/c (No. 15), 40 atoms in the conventional cell
Cell: a = 9.943 Å, b = 9.883 Å, c = 5.763 Å, β = 111.69 °
Na ×4 at 0.5000 0.3977 0.2500; neighbours 6 O at 2.34–2.45 Å
Li ×4 at 0.5000 0.2847 0.7500; neighbours 4 O at 1.95–1.98 Å
V ×8 at 0.3131 0.0842 0.2901; neighbours 4 O at 1.64–1.80 Å
O ×8 at 0.1334 0.0914 0.1804; neighbours 1 V at 1.66 Å, 1 Li at 1.95 Å, 2 Na at 2.34–2.45 Å
O ×8 at 0.3807 0.2327 0.4021; neighbours 1 V at 1.64 Å, 1 Li at 1.98 Å, 1 Na at 2.37 Å
O ×8 at 0.3657 0.0396 0.0335; neighbours 2 V at 1.79 Å
Volume 131.5 Å³ per formula unit, formation energy -2333 kJ/mol

Ho2IrAg
Space group Fm-3m (No. 225), 16 atoms in the conventional cell
Cell: a = 6.918 Å
Ho ×8 at 0.7500 0.2500 0.2500; neighbours 4 Ag at 3.00 Å, 4 Ir at 3.00 Å, 6 Ho at 3.46 Å
Ag ×4 at 0.0000 0.0000 0.0000; neighbours 8 Ho at 3.00 Å, 6 Ir at 3.46 Å
Ir ×4 at 0.5000 0.0000 0.0000; neighbours 8 Ho at 3.00 Å, 6 Ag at 3.46 Å
Volume 82.8 Å³ per formula unit, formation energy -236 kJ/mol

LiTmU2S3O2
Space group Imm2 (No. 44), 18 atoms in the conventional cell
Cell: a = 3.773 Å, b = 3.801 Å, c = 23.664 Å
Li ×2 at 0.5000 0.0000 0.4219; neighbours 4 S at 2.34–2.60 Å
Tm ×2 at 0.0000 0.0000 0.0253; neighbours 5 S at 2.59–2.76 Å
U ×2 at 0.0000 0.0000 0.3023; neighbours 4 O at 2.30 Å, 4 S at 3.05 Å
U ×2 at 0.5000 0.5000 0.1895; neighbours 4 O at 2.32 Å, 4 S at 2.98 Å
S ×2 at 0.0000 0.0000 0.1346; neighbours 1 Tm at 2.59 Å, 4 U at 2.98 Å
S ×2 at 0.5000 0.5000 0.3641; neighbours 2 Li at 2.34 Å, 4 U at 3.05 Å
S ×2 at 0.0000 0.0000 0.4977; neighbours 2 Li at 2.60 Å, 4 Tm at 2.76 Å
O ×2 at 0.0000 0.5000 0.2466; neighbours 4 U at 2.31 Å
O ×2 at 0.5000 0.0000 0.2466; neighbours 4 U at 2.30–2.33 Å
Volume 169.7 Å³ per formula unit, formation energy -2130 kJ/mol